Crystal structure (calculated, ±0.03 eV per atom)

Li4NiMn3P4O16
Space group Pm (No. 6), 28 atoms in the conventional cell
Cell: a = 4.693 Å, b = 6.005 Å, c = 10.284 Å, β = 90.04 °
Li ×2 at 0.0002 0.2492 0.9960; neighbours 6 O at 2.06–2.22 Å
Li ×2 at 0.4983 0.7488 0.5046; neighbours 6 O at 2.07–2.17 Å
Mn ×1 at 0.9722 0.0000 0.2820; neighbours 6 O at 2.11–2.25 Å
Mn ×1 at 0.5263 0.0000 0.7778; neighbours 6 O at 2.11–2.24 Å
Mn ×1 at 0.4774 0.5000 0.2216; neighbours 6 O at 2.11–2.24 Å
Ni ×1 at 0.0219 0.5000 0.7222; neighbours 6 O at 2.04–2.15 Å
P ×1 at 0.9132 0.5000 0.4148; neighbours 4 O at 1.52–1.55 Å
P ×1 at 0.5918 0.5000 0.9017; neighbours 4 O at 1.52–1.55 Å
P ×1 at 0.4098 0.0000 0.0909; neighbours 4 O at 1.52–1.55 Å
P ×1 at 0.0853 0.0000 0.5927; neighbours 4 O at 1.52–1.56 Å
O ×1 at 0.7928 0.5000 0.5539; neighbours 1 P at 1.54 Å, 1 Ni at 2.04 Å, 2 Li at 2.10 Å
O ×2 at 0.7770 0.2979 0.3439; neighbours 1 P at 1.55 Å, 2 Mn at 2.11–2.24 Å, 1 Li at 2.13 Å
O ×1 at 0.7619 0.0000 0.5934; neighbours 1 P at 1.52 Å, 2 Li at 2.15 Å, 1 Mn at 2.20 Å
O ×1 at 0.7334 0.0000 0.0943; neighbours 1 P at 1.52 Å, 2 Li at 2.20 Å, 1 Mn at 2.23 Å
O ×2 at 0.7325 0.2981 0.8324; neighbours 1 P at 1.55 Å, 1 Mn at 2.11 Å, 1 Li at 2.12 Å, 1 Ni at 2.15 Å
O ×1 at 0.7075 0.5000 0.0414; neighbours 1 P at 1.54 Å, 2 Li at 2.09 Å, 1 Mn at 2.15 Å
O ×1 at 0.2870 0.0000 0.9525; neighbours 1 P at 1.54 Å, 2 Li at 2.06 Å, 1 Mn at 2.12 Å
O ×2 at 0.2762 0.7965 0.1609; neighbours 1 P at 1.55 Å, 2 Mn at 2.11–2.25 Å, 1 Li at 2.15 Å
O ×1 at 0.2679 0.5000 0.8946; neighbours 1 P at 1.52 Å, 1 Ni at 2.12 Å, 2 Li at 2.22 Å
O ×1 at 0.2362 0.5000 0.4087; neighbours 1 P at 1.52 Å, 2 Li at 2.17 Å, 1 Mn at 2.23 Å
O ×2 at 0.2162 0.7947 0.6632; neighbours 1 P at 1.56 Å, 1 Ni at 2.08 Å, 1 Li at 2.12 Å, 1 Mn at 2.24 Å
O ×1 at 0.2144 0.0000 0.4554; neighbours 1 P at 1.54 Å, 2 Li at 2.07 Å, 1 Mn at 2.11 Å
Volume 289.8 Å³ per formula unit, formation energy −70.48 eV per formula unit

---

Crystal structures (±1.2 kcal/mol per atom)

Li9Mn7O16
Space group P1 (No. 1), 32 atoms in the conventional cell
Cell: a = 4.940 Å, b = 5.933 Å, c = 9.749 Å, α = 101.84 °, β = 92.53 °, γ = 93.07 °
Li ×1; neighbours 6 O at 1.98–2.28 Å
Li ×1; neighbours 6 O at 1.96–2.49 Å
Li ×1; neighbours 5 O at 2.04–2.12 Å
Li ×1; neighbours 6 O at 2.01–2.17 Å
Li ×1; neighbours 6 O at 2.00–2.20 Å
Li ×1; neighbours 6 O at 2.04–2.19 Å
Li ×1; neighbours 6 O at 2.05–2.22 Å
Li ×1; neighbours 6 O at 2.05–2.37 Å
Li ×1; neighbours 6 O at 2.02–2.22 Å
Mn ×1; neighbours 6 O at 1.83–2.03 Å
Mn ×1; neighbours 6 O at 1.91–2.26 Å
Mn ×1; neighbours 6 O at 1.92–2.25 Å, 2 Mn at 2.81 Å
Mn ×1; neighbours 6 O at 1.91–2.24 Å, 1 Mn at 2.81 Å
Mn ×1; neighbours 6 O at 1.92–2.23 Å, 1 Mn at 2.81 Å
Mn ×1; neighbours 6 O at 1.88–1.95 Å
Mn ×1; neighbours 6 O at 1.91–2.22 Å, 2 Mn at 2.81 Å
O ×1; neighbours 2 Mn at 1.90–1.95 Å, 4 Li at 2.01–2.28 Å
O ×1; neighbours 3 Mn at 1.91–2.21 Å, 3 Li at 2.10–2.13 Å
O ×1; neighbours 2 Mn at 1.89–1.91 Å, 3 Li at 1.98–2.08 Å
O ×1; neighbours 2 Mn at 1.90–1.93 Å, 4 Li at 2.04–2.22 Å
O ×1; neighbours 3 Mn at 1.92–2.22 Å, 3 Li at 2.14–2.20 Å
O ×1; neighbours 3 Mn at 1.88–2.26 Å, 3 Li at 2.07–2.11 Å
O ×1; neighbours 3 Mn at 1.91–2.22 Å, 3 Li at 2.07–2.22 Å
O ×1; neighbours 3 Mn at 1.93–2.25 Å, 3 Li at 2.07 Å
O ×1; neighbours 3 Mn at 1.92–2.23 Å, 3 Li at 2.10–2.21 Å
O ×1; neighbours 2 Mn at 1.93 Å, 4 Li at 2.00–2.49 Å
O ×1; neighbours 3 Mn at 1.91–2.22 Å, 3 Li at 2.07–2.19 Å
O ×1; neighbours 3 Mn at 1.91–2.21 Å, 3 Li at 2.13–2.17 Å
O ×1; neighbours 2 Mn at 1.91 Å, 4 Li at 2.06–2.15 Å
O ×1; neighbours 3 Mn at 1.92–2.24 Å, 3 Li at 2.05–2.15 Å
O ×1; neighbours 2 Mn at 1.83–2.17 Å, 4 Li at 1.96–2.06 Å
O ×1; neighbours 3 Mn at 1.93–2.03 Å, 3 Li at 2.09–2.37 Å
Volume 278.8 Å³ per formula unit, formation energy -1613 kcal/mol

---

ZnBi3Ti3NbO14
Space group P4_132 (No. 213), 88 atoms in the conventional cell
Cell: a = 10.288 Å
Ti ×12; neighbours 6 O at 1.86–2.08 Å
Nb ×4; neighbours 6 O at 1.98 Å
Zn ×4; neighbours 2 O at 1.87 Å
Bi ×12; neighbours 8 O at 2.25–2.87 Å
O ×24; neighbours 1 Nb at 1.98 Å, 1 Ti at 2.08 Å, 1 Bi at 2.25 Å
O ×8; neighbours 1 Zn at 1.87 Å, 3 Bi at 2.35 Å
O ×24; neighbours 2 Ti at 1.86–1.94 Å, 2 Bi at 2.61–2.87 Å
Volume 272.3 Å³ per formula unit, formation energy -1207 kcal/mol

---

SrAu3In3
Space group Pmmn (No. 59), 14 atoms in the conventional cell
Cell: a = 4.522 Å, b = 7.656 Å, c = 9.040 Å
Sr ×2; neighbours 8 Au at 3.35–3.64 Å, 10 In at 3.52–4.00 Å, 2 Sr at 4.52 Å
In ×4; neighbours 4 Au at 2.69–2.79 Å, 5 In at 3.01–3.54 Å, 3 Sr at 3.52–3.79 Å
In ×2; neighbours 7 Au at 2.88–2.90 Å, 4 In at 3.54 Å, 4 Sr at 3.93–4.00 Å
Au ×4; neighbours 4 In at 2.69–2.90 Å, 2 Au at 2.79 Å, 3 Sr at 3.35–3.36 Å
Au ×2; neighbours 7 In at 2.75–2.89 Å, 2 Sr at 3.64 Å
Volume 156.5 Å³ per formula unit, formation energy -79 kcal/mol